Relaxed crystal structures (computed, machine-learned potential, ±0.05 eV per atom)

Pm2HgSi
Space group Fm-3m (No. 225), 16 atoms in the conventional cell
Cell: a = 7.299 Å
Pm ×8 at 0.2500 0.2500 0.2500
Si ×4 at 0.0000 0.0000 0.0000
Hg ×4 at 0.5000 0.5000 0.5000
Volume 97.2 Å³ per formula unit, formation energy -2.36 eV per formula unit
Same arrangement of atoms: La2ZnIn, Pr2ZnHg, La2TlIn, Y2RuZn

---

Pm2HgSn
Space group Fm-3m (No. 225), 16 atoms in the conventional cell
Cell: a = 7.532 Å
Pm ×8 at 0.7500 0.2500 0.2500
Sn ×4 at 0.0000 0.5000 0.0000
Hg ×4 at 0.0000 0.0000 0.0000
Volume 106.8 Å³ per formula unit, formation energy -2.97 eV per formula unit
Same arrangement of atoms: Y2AgCd, BeTi2Tc, LiMg2In

---

YbPmHg2
Space group Fm-3m (No. 225), 16 atoms in the conventional cell
Cell: a = 7.445 Å
Yb ×4 at 0.5000 0.0000 0.0000
Pm ×4 at 0.5000 0.5000 0.0000
Hg ×8 at 0.7500 0.2500 0.2500
Volume 103.2 Å³ per formula unit, formation energy -2.62 eV per formula unit
Same arrangement of atoms: CaMg2Ac, NaTl2In, YZn2Cd, MgAcTl2

---

Pr11Hg45
Space group F-43m (No. 216), 448 atoms in the conventional cell
Cell: a = 21.696 Å
Pr ×4 at 0.5000 0.5000 0.5000
Pr ×48 at 0.9849 0.6742 0.1742
Pr ×4 at 0.7500 0.7500 0.2500
Pr ×16 at 0.5936 0.9064 0.4064
Pr ×16 at 0.8384 0.6616 0.6616
Hg ×16 at 0.9161 0.5839 0.0839
Hg ×16 at 0.5887 0.9113 0.9113
Hg ×24 at 0.5000 0.6537 0.5000
Hg ×48 at 0.6093 0.7960 0.2960
Hg ×16 at 0.8362 0.6638 0.1638
Hg ×48 at 0.7403 0.9373 0.4373
Hg ×4 at 0.0000 0.5000 0.5000
Hg ×48 at 0.8583 0.5454 0.5454
Hg ×48 at 0.9876 0.6734 0.6734
Hg ×4 at 0.7500 0.7500 0.7500
Hg ×16 at 0.6727 0.8273 0.8273
Hg ×24 at 0.7500 0.9118 0.7500
Hg ×48 at 0.2342 0.9149 0.4149
Volume 1276.6 Å³ per formula unit, formation energy -25.97 eV per formula unit
Same arrangement of atoms: Lu11Cd45, Sm11Cd45, La11Hg45, Tb11Cd45

---

PrHg
Space group Pm-3m (No. 221), 2 atoms in the conventional cell
Cell: a = 3.777 Å
Pr ×1 at 0.0000 0.0000 0.0000
Hg ×1 at 0.5000 0.5000 0.5000
Volume 53.9 Å³ per formula unit, formation energy -1.26 eV per formula unit
Same arrangement of atoms: MgC, NdAl, DyAl, NpTe

---

Pr2HgSn
Space group Fm-3m (No. 225), 16 atoms in the conventional cell
Cell: a = 7.611 Å
Pr ×8 at 0.7500 0.7500 0.2500
Sn ×4 at 0.0000 0.0000 0.0000
Hg ×4 at 0.5000 0.0000 0.0000
Volume 110.2 Å³ per formula unit, formation energy -3.01 eV per formula unit
Same arrangement of atoms: Ho2AgHg, Pm2AgAu, Y2ZnTl, Ho2TcZn

Relaxed crystal structures (±0.05 eV/atom)

Pr2HgTl
Space group Fm-3m (No. 225), 16 atoms in the conventional cell
Cell: a = 7.647 Å
Pr ×8 at 0.2500 0.2500 0.2500; neighbours 4 Hg at 3.31 Å, 4 Tl at 3.31 Å, 6 Pr at 3.82 Å
Tl ×4 at 0.5000 0.5000 0.0000; neighbours 8 Pr at 3.31 Å
Hg ×4 at 0.5000 0.0000 0.0000; neighbours 8 Pr at 3.31 Å
Volume 111.8 Å³ per formula unit, formation energy -0.600 eV/atom

YbPrHg2
Space group Fm-3m (No. 225), 16 atoms in the conventional cell
Cell: a = 7.499 Å
Yb ×4 at 0.5000 0.5000 0.0000; neighbours 8 Hg at 3.25 Å, 6 Pr at 3.75 Å
Pr ×4 at 0.0000 0.5000 0.0000; neighbours 8 Hg at 3.25 Å, 6 Yb at 3.75 Å
Hg ×8 at 0.2500 0.7500 0.7500; neighbours 4 Pr at 3.25 Å, 4 Yb at 3.25 Å
Volume 105.4 Å³ per formula unit, formation energy -0.655 eV/atom

Pr2ZnHg
Space group Fm-3m (No. 225), 16 atoms in the conventional cell
Cell: a = 7.457 Å
Pr ×8 at 0.7500 0.2500 0.7500; neighbours 4 Zn at 3.23 Å, 4 Hg at 3.23 Å, 6 Pr at 3.73 Å
Zn ×4 at 0.0000 0.0000 0.0000; neighbours 8 Pr at 3.23 Å
Hg ×4 at 0.5000 0.0000 0.0000; neighbours 8 Pr at 3.23 Å
Volume 103.7 Å³ per formula unit, formation energy -0.469 eV/atom